Crystal structures (calculated, from a machine-learned potential, ±5 kJ/mol per atom)

Rb2Zn5Sb4
Space group Cmcm (No. 63), 44 atoms in the conventional cell
Cell: a = 12.339 Å, b = 7.511 Å, c = 12.394 Å
Rb ×8 at 0.2240 0.5000 0.0000
Zn ×8 at 0.6401 0.6060 0.2500
Zn ×8 at 0.5000 0.3426 0.1104
Zn ×4 at 0.5000 0.9934 0.2500
Sb ×8 at 0.3399 0.2398 0.2500
Sb ×8 at 0.5000 0.7256 0.0983
Volume 287.2 Å³ per formula unit, formation energy -349 kJ/mol

---

RbSe
Space group P-62m (No. 189), 12 atoms in the conventional cell
Cell: a = 9.205 Å, c = 6.160 Å
Rb ×3 at 0.0000 0.3127 0.0000
Rb ×3 at 0.0000 0.6473 0.5000
Se ×4 at 0.6667 0.3333 0.8039
Se ×2 at 0.0000 0.0000 0.3053
Volume 75.3 Å³ per formula unit, formation energy -216 kJ/mol

---

Rb2Se3
Space group Cmc2_1 (No. 36), 20 atoms in the conventional cell
Cell: a = 7.792 Å, b = 10.754 Å, c = 7.815 Å
Rb ×4 at 0.5000 0.0798 0.3285
Rb ×4 at 0.5000 0.5986 0.0497
Se ×8 at 0.2374 0.8372 0.1745
Se ×4 at 0.5000 0.7107 0.4958
Volume 163.7 Å³ per formula unit, formation energy -464 kJ/mol

---

Rb2Se5
Space group P2_12_12_1 (No. 19), 28 atoms in the conventional cell
Cell: a = 6.811 Å, b = 7.086 Å, c = 17.948 Å
Rb ×4 at 0.5882 0.7455 0.6599
Rb ×4 at 0.6200 0.9141 0.0094
Se ×4 at 0.9020 0.5799 0.5174
Se ×4 at 0.4201 0.3591 0.1261
Se ×4 at 0.0378 0.3782 0.7049
Se ×4 at 0.2599 0.8573 0.1514
Se ×4 at 0.5661 0.2482 0.6616
Volume 216.6 Å³ per formula unit, formation energy -473 kJ/mol

---

Rb2Se
Space group Fm-3m (No. 225), 12 atoms in the conventional cell
Cell: a = 7.951 Å
Rb ×8 at 0.2500 0.2500 0.2500
Se ×4 at 0.5000 0.0000 0.5000
Volume 125.6 Å³ per formula unit, formation energy -362 kJ/mol

---

RbSmSe2
Space group R-3m (No. 166), 12 atoms in the conventional cell
Cell: a = 4.275 Å, c = 23.546 Å
Rb ×3 at 0.6667 0.3333 0.3333
Sm ×3 at 0.0000 0.0000 0.5000
Se ×6 at 0.3333 0.6667 0.4332
Volume 124.2 Å³ per formula unit, formation energy -771 kJ/mol